Polymorphs of Mg16ZnAl12 (calculated, ±7 meV/atom)

1) Cm, 568.8 Å³ per formula unit, energy above the lowest 0 meV/atom
   Mg: 5 to 12 Al at 2.84–3.25 Å, 4 to 7 Mg at 3.02–3.47 Å, 0 to 1 Zn at 2.96–3.21 Å
   Al: 3 Al at 2.67–2.75 Å, 7 to 8 Mg at 2.84–3.25 Å, 0 to 1 Zn at 2.71–2.79 Å
   Zn: 3 Al at 2.71–2.79 Å, 8 Mg at 2.96–3.21 Å
2) I-43m, 573.6 Å³ per formula unit, energy above the lowest 16 meV/atom
   Mg: 0 to 1 Zn at 2.99 Å, 5 to 6 Al at 2.89–3.13 Å, 3 to 7 Mg at 3.07–3.15 Å
   Al: 3 Al at 2.70–2.75 Å, 7 Mg at 2.89–3.13 Å
   Zn: 4 Mg at 2.99 Å
3) R3m, 570.2 Å³ per formula unit, energy above the lowest 7 meV/atom
   Mg: 5 to 12 Al at 2.86–3.24 Å, 0 to 1 Zn at 2.89–2.97 Å, 3 to 7 Mg at 3.02–3.23 Å
   Al: 3 Al at 2.68–2.76 Å, 7 to 8 Mg at 2.86–3.24 Å, 0 to 1 Zn at 2.98 Å
   Zn: 4 Mg at 2.89–2.97 Å, 6 Al at 2.98 Å

Polymorphs of Mg16ZrAl12 (±4 kcal/mol)

1) R3m, 569.4 Å³ per formula unit, energy above the lowest 0.0 kcal/mol; a = 15.004 Å, c = 8.761 Å
   Mg: 3 to 8 Mg at 3.02–3.52 Å, 4 to 12 Al at 2.81–3.23 Å, 0 to 1 Zr at 3.03–3.56 Å
   Zr: 7 Mg at 3.03–3.56 Å, 9 Al at 3.13–3.16 Å
   Al: 3 Al at 2.66–2.77 Å, 6 to 8 Mg at 2.81–3.23 Å, 0 to 1 Zr at 3.13–3.16 Å

2) Cm, 574.4 Å³ per formula unit, energy above the lowest 4.4 kcal/mol; a = 10.495 Å, b = 14.898 Å, c = 8.898 Å, β = 124.3 °
   Mg: 0 to 1 Zr at 3.03–3.46 Å, 3 to 8 Mg at 3.00–3.38 Å, 5 to 11 Al at 2.84–3.25 Å
   Zr: 5 Al at 2.86–3.00 Å, 8 Mg at 3.03–3.46 Å
   Al: 3 Al at 2.66–2.78 Å, 6 to 8 Mg at 2.84–3.25 Å, 0 to 1 Zr at 2.86–3.00 Å

Polymorphs of Mg17Si20O60 (±60 kJ/mol)

1) C2/m, 1119.9 Å³ per formula unit, relative energy 0.0 kJ/mol; a = 5.224 Å, b = 45.521 Å, c = 9.419 Å, β = 90.2 °
   Mg: 6 O at 1.94–2.30 Å
   Si: 4 O at 1.59–1.66 Å
   O: 0 to 3 Mg at 1.94–2.30 Å, 0 to 2 Si at 1.59–1.66 Å, 0 to 1 O at 1.58 Å

2) C2/m, 1120.9 Å³ per formula unit, relative energy 32.5 kJ/mol; a = 5.239 Å, b = 45.565 Å, c = 9.567 Å, β = 101.0 °
   Mg: 6 O at 1.95–2.39 Å
   Si: 4 O at 1.59–1.66 Å
   O: 0 to 3 Mg at 1.95–2.39 Å, 0 to 2 Si at 1.59–1.66 Å, 0 to 1 O at 1.58 Å

Polymorphs of Mg2As (±0.5 kcal/mol)

a) Immm, 62.1 Å³ per formula unit, energy above the lowest 0.0 kcal/mol; a = 3.837 Å, b = 5.519 Å, c = 11.735 Å
   Mg (0.500, 0.000, 0.800): 4 As at 2.65–2.84 Å, 4 Mg at 3.34 Å
   Mg (0.000, 0.745, 0.000): 6 Mg at 2.71–3.34 Å, 4 As at 2.89 Å
   As (0.000, 0.000, 0.644): 8 Mg at 2.65–2.89 Å

b) Cmcm, 81.0 Å³ per formula unit, energy above the lowest 0.2 kcal/mol; a = 4.161 Å, b = 17.122 Å, c = 4.546 Å
   Mg (0.000, 0.567, 0.750): 2 As at 2.66 Å, 3 Mg at 3.22–3.37 Å
   Mg (0.000, 0.764, 0.750): 4 As at 2.60–2.70 Å, 5 Mg at 3.12–3.37 Å
   As (0.500, 0.663, 0.750): 6 Mg at 2.60–2.70 Å